# Polymorphs of PrMnSi2 (calculated, ±0.6 kcal/mol)

1) Cmcm, 71.2 Å³ per formula unit, relative energy 0.0 kcal/mol; a = 4.075 Å, b = 17.517 Å, c = 3.992 Å
   Pr (0.000, 0.101, 0.750): 10 Si at 3.07–3.14 Å, 4 Mn at 3.29–3.32 Å, 6 Pr at 3.99–4.08 Å
   Mn (0.500, 0.250, 0.750): 4 Si at 2.39–2.42 Å, 4 Mn at 2.85 Å, 4 Pr at 3.29–3.32 Å
   Si (0.000, 0.325, 0.750): 4 Mn at 2.39–2.42 Å, 1 Si at 2.44 Å, 4 Pr at 3.14 Å
   Si (0.000, 0.464, 0.750): 3 Si at 2.36–2.44 Å, 6 Pr at 3.07–3.14 Å

2) Cmcm, 74.2 Å³ per formula unit, relative energy 12.4 kcal/mol; a = 4.327 Å, b = 16.285 Å, c = 4.211 Å
   Pr (0.500, 0.395, 0.250): 10 Si at 3.14–3.22 Å, 5 Mn at 3.30–3.39 Å, 6 Pr at 4.02–4.33 Å
   Mn (0.500, 0.187, 0.250): 5 Si at 2.36–2.39 Å, 5 Pr at 3.30–3.39 Å, 4 Mn at 3.66 Å
   Si (0.500, 0.041, 0.250): 1 Mn at 2.37 Å, 2 Si at 2.49 Å, 6 Pr at 3.20–3.22 Å
   Si (0.000, 0.249, 0.250): 4 Mn at 2.36–2.39 Å, 4 Pr at 3.14–3.22 Å

---

# Crystal structures (±0.03 eV/atom)

PrMn7O12
Space group C2/m (No. 12), 40 atoms in the conventional cell
Cell: a = 10.473 Å, b = 7.329 Å, c = 7.474 Å, β = 134.46 °
Pr ×2 at 0.0000 0.0000 0.5000
Mn ×4 at 0.2500 0.7500 0.5000
Mn ×2 at 0.0000 0.0000 0.0000
Mn ×4 at 0.7500 0.2500 0.0000
Mn ×2 at 0.0000 0.5000 0.0000
Mn ×2 at 0.0000 0.5000 0.5000
O ×8 at 0.0135 0.6923 0.3415
O ×4 at 0.8216 0.0000 0.0096
O ×4 at 0.8322 0.0000 0.6366
O ×8 at 0.8103 0.6751 0.8221
Volume 204.7 Å³ per formula unit, formation energy −2.275 eV/atom

---

PrMn2O6
Space group Pmn2_1 (No. 31), 18 atoms in the conventional cell
Cell: a = 7.315 Å, b = 5.243 Å, c = 5.095 Å
Pr ×2 at 0.0000 0.1912 0.0133
Mn ×4 at 0.2485 0.7395 0.0029
O ×2 at 0.5000 0.7310 0.0904
O ×4 at 0.2027 0.4489 0.1980
O ×4 at 0.7918 0.9565 0.2957
O ×2 at 0.5000 0.2314 0.4136
Volume 97.7 Å³ per formula unit, formation energy −2.131 eV/atom

---

# Lattice parameter a in Å of AX2, P6_3/mmc (±0.7%)

A \ X	Mn	Tc	Re
Pr	5.58		5.46
Nd	5.56		5.46
Sm	5.50		5.43
Tb	5.46	5.36	5.40
Dy	5.42	5.35	5.38
Ho	5.39	5.34	5.37
Er	5.36	5.33	5.37
Tm	5.33	5.32	5.35
Lu	5.27	5.29	5.33

---

# Crystal structures (±0.03 eV per atom)

Pr2MoO6
Space group C2/c (No. 15), 72 atoms in the conventional cell
Cell: a = 16.701 Å, b = 11.365 Å, c = 5.515 Å, β = 107.92 °
Pr ×4 at 0.5000 0.1327 0.7500; neighbours 8 O at 2.28–2.55 Å
Pr ×4 at 0.5000 0.6124 0.7500; neighbours 8 O at 2.33–2.77 Å
Pr ×8 at 0.8285 0.8830 0.6137; neighbours 8 O at 2.25–2.74 Å
Mo ×8 at 0.6536 0.8559 0.9398; neighbours 5 O at 1.79–2.19 Å
O ×8 at 0.4251 0.2613 0.9130; neighbours 1 Mo at 2.19 Å, 3 Pr at 2.28–2.38 Å
O ×8 at 0.6063 0.7781 0.6433; neighbours 1 Mo at 1.81 Å, 3 Pr at 2.55–2.77 Å
O ×8 at 0.7303 0.9456 0.8620; neighbours 1 Mo at 1.79 Å, 2 Pr at 2.54–2.65 Å
O ×8 at 0.2722 0.2034 0.7706; neighbours 1 Mo at 1.82 Å, 2 Pr at 2.47–2.51 Å
O ×8 at 0.5813 0.9635 0.9836; neighbours 1 Mo at 1.79 Å, 2 Pr at 2.47–2.54 Å
O ×8 at 0.9074 0.9853 0.4215; neighbours 4 Pr at 2.25–2.46 Å
Volume 124.5 Å³ per formula unit, formation energy -28.19 eV per formula unit

Pr2Mo3O12
Space group Pba2 (No. 32), 68 atoms in the conventional cell
Cell: a = 10.462 Å, b = 10.536 Å, c = 10.880 Å
Pr ×4 at 0.0105 0.1901 0.4734; neighbours 7 O at 2.34–2.49 Å
Pr ×4 at 0.3093 0.0074 0.9999; neighbours 7 O at 2.33–2.50 Å
Mo ×4 at 0.4954 0.2918 0.0951; neighbours 4 O at 1.75–1.80 Å
Mo ×4 at 0.2942 0.0144 0.3798; neighbours 4 O at 1.75–1.80 Å
Mo ×4 at 0.2598 0.2600 0.7374; neighbours 4 O at 1.76 Å
O ×4 at 0.0080 0.3710 0.0472; neighbours 1 Mo at 1.80 Å, 2 Pr at 2.45–2.50 Å
O ×4 at 0.3089 0.0111 0.2198; neighbours 1 Mo at 1.75 Å, 1 Pr at 2.39 Å
O ×4 at 0.1842 0.3766 0.8280; neighbours 1 Mo at 1.76 Å, 1 Pr at 2.33 Å
O ×4 at 0.1108 0.3956 0.4463; neighbours 1 Mo at 1.75 Å, 1 Pr at 2.42 Å
O ×4 at 0.3351 0.1677 0.4297; neighbours 1 Mo at 1.76 Å, 1 Pr at 2.42 Å
O ×4 at 0.3764 0.3316 0.6441; neighbours 1 Mo at 1.76 Å, 1 Pr at 2.34 Å
O ×4 at 0.3702 0.4922 0.4229; neighbours 1 Mo at 1.80 Å, 2 Pr at 2.48 Å
O ×4 at 0.1075 0.1149 0.0161; neighbours 1 Mo at 1.76 Å, 1 Pr at 2.40 Å
O ×4 at 0.1481 0.1825 0.6423; neighbours 1 Mo at 1.76 Å, 1 Pr at 2.34 Å
O ×4 at 0.3334 0.1498 0.8362; neighbours 1 Mo at 1.76 Å, 1 Pr at 2.34 Å
O ×4 at 0.3380 0.3386 0.0631; neighbours 1 Mo at 1.75 Å, 1 Pr at 2.45 Å
O ×4 at 0.0263 0.1974 0.2531; neighbours 1 Mo at 1.75 Å, 1 Pr at 2.40 Å
Volume 299.8 Å³ per formula unit, formation energy -44.17 eV per formula unit

PrMo5O8
Space group P2_1/c (No. 14), 56 atoms in the conventional cell
Cell: a = 7.566 Å, b = 8.979 Å, c = 9.874 Å, β = 109.47 °
Pr ×4 at 0.2622 0.0013 0.5345; neighbours 11 O at 2.40–3.30 Å
Mo ×4 at 0.9985 0.3778 0.5841; neighbours 4 O at 2.03–2.08 Å, 7 Mo at 2.67–2.80 Å
Mo ×4 at 0.8093 0.3688 0.2995; neighbours 5 O at 2.05–2.11 Å, 5 Mo at 2.61–2.76 Å
Mo ×4 at 0.1748 0.3720 0.3848; neighbours 5 O at 2.06–2.14 Å, 5 Mo at 2.61–2.78 Å
Mo ×4 at 0.3835 0.3834 0.6761; neighbours 5 O at 1.97–2.14 Å, 4 Mo at 2.64–2.78 Å
Mo ×4 at 0.6066 0.3844 0.4852; neighbours 5 O at 2.03–2.14 Å, 5 Mo at 2.64–2.80 Å
O ×4 at 0.3820 0.4949 0.3279; neighbours 4 Mo at 2.09–2.14 Å, 1 Pr at 2.73 Å
O ×4 at 0.6077 0.2672 0.8303; neighbours 3 Mo at 2.05–2.14 Å, 1 Pr at 2.51 Å
O ×4 at 0.2028 0.2571 0.2104; neighbours 3 Mo at 1.97–2.08 Å, 1 Pr at 2.91 Å
O ×4 at 0.7967 0.2587 0.1133; neighbours 3 Mo at 2.03–2.06 Å, 1 Pr at 2.58 Å
O ×4 at 0.3933 0.2546 0.0150; neighbours 3 Mo at 2.04–2.14 Å, 1 Pr at 2.44 Å
O ×4 at 0.9855 0.5020 0.2322; neighbours 3 Mo at 2.06–2.08 Å, 2 Pr at 2.68–3.30 Å
O ×4 at 0.3988 0.9936 0.3478; neighbours 2 Mo at 1.99–2.08 Å, 2 Pr at 2.40–2.44 Å
O ×4 at 0.0002 0.2176 0.4352; neighbours 3 Mo at 2.06–2.11 Å, 2 Pr at 2.71–2.88 Å
Volume 158.1 Å³ per formula unit, formation energy -30.70 eV per formula unit

Pr2MoTe4O14
Space group P-1 (No. 2), 42 atoms in the conventional cell
Cell: a = 6.942 Å, b = 9.889 Å, c = 10.101 Å, α = 89.62 °, β = 72.39 °, γ = 86.31 °
Pr ×2 at 0.6462 0.6903 0.9128; neighbours 9 O at 2.38–3.04 Å
Pr ×2 at 0.2191 0.5387 0.7865; neighbours 9 O at 2.26–3.03 Å
Te ×2 at 0.7447 0.3889 0.7165; neighbours 4 O at 1.86–2.44 Å
Te ×2 at 0.9446 0.2047 0.9553; neighbours 3 O at 1.85–1.91 Å
Te ×2 at 0.0717 0.8339 0.6263; neighbours 3 O at 1.86–1.93 Å
Te ×2 at 0.3643 0.2689 0.4613; neighbours 4 O at 1.83–2.32 Å
Mo ×2 at 0.5212 0.9617 0.2311; neighbours 4 O at 1.75–1.79 Å
O ×2 at 0.7050 0.2872 0.0688; neighbours 1 Te at 1.85 Å, 2 Pr at 2.38–2.45 Å
O ×2 at 0.9797 0.7724 0.8087; neighbours 1 Te at 1.87 Å, 2 Pr at 2.43–2.73 Å
O ×2 at 0.6015 0.8835 0.0645; neighbours 1 Mo at 1.77 Å, 1 Pr at 2.40 Å
O ×2 at 0.7405 0.0011 0.2716; neighbours 1 Mo at 1.76 Å
O ×2 at 0.9284 0.7182 0.5399; neighbours 2 Te at 1.93–2.03 Å
O ×2 at 0.3071 0.3902 0.6057; neighbours 1 Te at 1.83 Å, 1 Pr at 2.26 Å
O ×2 at 0.3639 0.1137 0.2369; neighbours 1 Mo at 1.79 Å, 1 Pr at 2.46 Å
O ×2 at 0.1190 0.4937 0.2062; neighbours 1 Te at 1.86 Å, 2 Pr at 2.37–2.42 Å
O ×2 at 0.3884 0.8517 0.3566; neighbours 1 Mo at 1.75 Å
O ×2 at 0.4178 0.3911 0.3127; neighbours 2 Te at 1.88–2.44 Å, 2 Pr at 2.56–2.59 Å
O ×2 at 0.8703 0.2309 0.7888; neighbours 2 Te at 1.91–1.98 Å
O ×2 at 0.0979 0.3530 0.9521; neighbours 1 Te at 1.86 Å, 3 Pr at 2.49–3.03 Å
O ×2 at 0.4962 0.5846 0.1357; neighbours 1 Te at 1.88 Å, 3 Pr at 2.44–3.04 Å
O ×2 at 0.7100 0.2945 0.4057; neighbours 2 Te at 1.86–2.32 Å, 1 Pr at 2.49 Å
Volume 329.7 Å³ per formula unit, formation energy -42.59 eV per formula unit

TlPrMo2O8
Space group Pbcn (No. 60), 48 atoms in the conventional cell
Cell: a = 5.179 Å, b = 18.313 Å, c = 8.179 Å
Pr ×4 at 0.5000 0.4911 0.7500; neighbours 8 O at 2.37–2.59 Å
Tl ×4 at 0.0000 0.2325 0.7500; neighbours 6 O at 2.77–2.92 Å
Mo ×8 at 0.4830 0.1029 0.5242; neighbours 5 O at 1.72–2.66 Å
O ×8 at 0.6116 0.1896 0.5317; neighbours 1 Mo at 1.72 Å, 2 Tl at 2.77–2.80 Å
O ×8 at 0.7445 0.0361 0.4968; neighbours 1 Mo at 1.84 Å, 2 Pr at 2.46–2.59 Å
O ×8 at 0.2838 0.8962 0.8499; neighbours 1 Mo at 1.76 Å, 1 Pr at 2.42 Å
O ×8 at 0.2638 0.9062 0.1932; neighbours 2 Mo at 1.80–2.66 Å, 1 Pr at 2.37 Å, 1 Tl at 2.92 Å
Volume 193.9 Å³ per formula unit, formation energy -27.97 eV per formula unit

ZnPrMo2O6
Space group Pmn2_1 (No. 31), 20 atoms in the conventional cell
Cell: a = 7.794 Å, b = 5.524 Å, c = 5.400 Å
Pr ×2 at 0.5000 0.1981 0.0051; neighbours 9 O at 2.31–3.26 Å
Zn ×2 at 0.5000 0.7201 0.4988; neighbours 4 O at 2.01–2.21 Å
Mo ×4 at 0.7509 0.7426 0.9988; neighbours 6 O at 1.98–2.10 Å
O ×2 at 0.0000 0.6696 0.0939; neighbours 2 Mo at 2.05 Å, 1 Zn at 2.21 Å, 2 Pr at 2.34–3.26 Å
O ×4 at 0.6967 0.4497 0.1967; neighbours 2 Mo at 1.98 Å, 1 Pr at 2.31 Å
O ×4 at 0.3129 0.9317 0.3234; neighbours 2 Mo at 2.09 Å, 1 Zn at 2.10 Å, 2 Pr at 2.69–2.72 Å
O ×2 at 0.0000 0.2082 0.3642; neighbours 1 Zn at 2.01 Å, 2 Mo at 2.10 Å, 1 Pr at 2.37 Å
Volume 116.2 Å³ per formula unit, formation energy -22.19 eV per formula unit

---

# Lowest-energy products of mixtures of solids, 0 K

PrN + Eu: no products of lower energy found
YF3 + FeF2: no products of lower energy found
TiI4 + EuI2: no products of lower energy found
6 Np2Se5 + 5 Re → 4 Np3Se5 + 5 ReSe2   -339 ± 150 kJ/mol
2 IrI3 + 3 Ni → 2 Ir + 3 NiI2   -155 ± 20 kJ/mol
3 Na2Se + Al2Se3 → 2 Na3AlSe3   -143 ± 40 kJ/mol

---

# Coordination of Pr by N alone, 21 crystal sites

neighbours  share
6           33%
7           14%
8           24%
9           24%
10          5%

---

# Polymorphs of Pr2N12O27 (±6 kcal/mol)

a) P4_132, 632.9 Å³ per formula unit, energy above the lowest 0.0 kcal/mol
   Pr: 12 O at 2.38–2.64 Å
   N: 0 to 3 O at 1.19–1.29 Å
   O: 1 N at 1.19–1.29 Å, 0 to 2 Pr at 2.38–2.64 Å

b) P4_332, 632.9 Å³ per formula unit, energy above the lowest 0.0 kcal/mol
   Pr: 12 O at 2.38–2.64 Å
   N: 0 to 3 O at 1.19–1.29 Å
   O: 1 N at 1.19–1.29 Å, 0 to 2 Pr at 2.38–2.64 Å

---

# Polymorphs of PrN (±1.3 kJ/mol)

1) Pm-3m, 29.0 Å³ per formula unit, energy above the lowest 121.9 kJ/mol; a = 3.072 Å
   Pr (0.500, 0.500, 0.500): 8 N at 2.66 Å
   N (0.000, 0.000, 0.000): 8 Pr at 2.66 Å
2) Fm-3m, 33.9 Å³ per formula unit, energy above the lowest 0.0 kJ/mol; a = 5.135 Å
   Pr (0.000, 0.000, 0.500): 6 N at 2.57 Å
   N (0.500, 0.500, 0.000): 6 Pr at 2.57 Å
3) P-6m2, 32.8 Å³ per formula unit, energy above the lowest 64.1 kJ/mol; a = 3.460 Å, c = 3.162 Å
   Pr (0.333, 0.667, 0.500): 6 N at 2.55 Å
   N (0.000, 0.000, 0.000): 6 Pr at 2.55 Å
4) F-43m, 41.0 Å³ per formula unit, energy above the lowest 41.9 kJ/mol; a = 5.473 Å
   Pr (0.250, 0.250, 0.250): 4 N at 2.37 Å
   N (0.500, 0.500, 0.500): 4 Pr at 2.37 Å